## Crystal structures of Na3YCl6 (computed, ±6 kJ/mol)

1) R-3, 260.1 Å³ per formula unit, energy above the lowest 6.4 kJ/mol
   Na: 6 Cl at 2.72–2.96 Å
   Na: 6 Cl at 2.78 Å
   Y: 6 Cl at 2.63 Å
   Cl: 1 Y at 2.63 Å, 3 Na at 2.72–2.96 Å

2) P2_1/c, 245.1 Å³ per formula unit, energy above the lowest 0.0 kJ/mol
   Na: 6 Cl at 2.69–2.84 Å
   Na: 7 Cl at 2.78–3.44 Å
   Y: 6 Cl at 2.61–2.64 Å
   Cl: 1 Y at 2.64 Å, 3 Na at 2.80–2.84 Å
   Cl: 1 Y at 2.63 Å, 3 Na at 2.74–3.08 Å
   Cl: 1 Y at 2.61 Å, 4 Na at 2.69–3.44 Å

3) Fm-3m, 285.8 Å³ per formula unit, energy above the lowest 150.3 kJ/mol
   Na: 6 Cl at 2.64 Å
   Y: 6 Cl at 2.59 Å
   Cl: 1 Y at 2.59 Å, 1 Na at 2.64 Å